Crystal structure (computed, ±0.05 eV/atom)

K2MgMn2H2P6O20
Space group P1 (No. 1), 33 atoms in the conventional cell
Cell: a = 7.284 Å, b = 7.594 Å, c = 9.598 Å, α = 70.25 °, β = 71.01 °, γ = 63.38 °
K ×1 at 0.4729 0.6003 0.0487
K ×1 at 0.5386 0.4325 0.5885
Mg ×1 at 0.2980 0.3189 0.3387
Mn ×1 at 0.0056 0.4974 0.0078
Mn ×1 at 0.5306 0.9522 0.5225
P ×1 at 0.2485 0.0709 0.2302
P ×1 at 0.1213 0.2912 0.7136
P ×1 at 0.1592 0.8688 0.7925
P ×1 at 0.8272 0.1375 0.2195
P ×1 at 0.9061 0.6993 0.2899
P ×1 at 0.7443 0.9259 0.7931
H ×1 at 0.8657 0.5195 0.6087
H ×1 at 0.5445 0.0250 0.9921
O ×1 at 0.0074 0.0807 0.3030
O ×1 at 0.8883 0.3957 0.6912
O ×1 at 0.2312 0.2900 0.1540
O ×1 at 0.1343 0.0751 0.8191
O ×1 at 0.3298 0.0228 0.3713
O ×1 at 0.1736 0.3931 0.7943
O ×1 at 0.2640 0.2637 0.5608
O ×1 at 0.1337 0.7283 0.9416
O ×1 at 0.3601 0.9324 0.1258
O ×1 at 0.6164 0.2093 0.3275
O ×1 at 0.3602 0.7903 0.6844
O ×1 at 0.6481 0.0674 0.9063
O ×1 at 0.8485 0.2858 0.0735
O ×1 at 0.7788 0.7082 0.4517
O ×1 at 0.8353 0.6077 0.2119
O ×1 at 0.6323 0.0212 0.6652
O ×1 at 0.8571 0.9322 0.1938
O ×1 at 0.7712 0.7131 0.8733
O ×1 at 0.1382 0.6053 0.2914
O ×1 at 0.9699 0.9404 0.7140
Volume 437.1 Å³ per formula unit, formation energy -2.426 eV/atom

* * *

Crystal structure (±5 kJ/mol per atom)

### K2MgMn2H2P6O20
Space group P1 (No. 1), 33 atoms in the conventional cell
Cell: a = 7.208 Å, b = 7.379 Å, c = 10.020 Å, α = 71.40 °, β = 71.67 °, γ = 71.15 °
K ×1 at 0.5027 0.5720 0.7115; neighbours 9 O at 2.73–3.43 Å
K ×1 at 0.5306 0.4245 0.2795; neighbours 7 O at 2.70–3.47 Å
Mg ×1 at 0.1311 0.2366 0.9587; neighbours 6 O at 2.02–2.22 Å
Mn ×1 at 0.5207 0.9886 0.0095; neighbours 6 O at 2.08–2.36 Å
Mn ×1 at 0.0122 0.4979 0.4935; neighbours 6 O at 2.08–2.20 Å
P ×1 at 0.8724 0.7223 0.7921; neighbours 4 O at 1.47–1.61 Å
P ×1 at 0.6798 0.8391 0.3125; neighbours 4 O at 1.49–1.61 Å
P ×1 at 0.1015 0.8885 0.2348; neighbours 4 O at 1.47–1.58 Å
P ×1 at 0.8979 0.1256 0.7644; neighbours 4 O at 1.48–1.60 Å
P ×1 at 0.3263 0.1637 0.6878; neighbours 4 O at 1.49–1.69 Å
P ×1 at 0.1210 0.2706 0.2123; neighbours 4 O at 1.47–1.62 Å
H ×1 at 0.4919 0.9969 0.4799; neighbours 1 O at 1.01 Å
H ×1 at 0.9734 0.5501 0.9880; neighbours 1 O at 0.99 Å
O ×1 at 0.9662 0.9098 0.7369; neighbours 2 P at 1.59 Å
O ×1 at 0.5315 0.0185 0.3709; neighbours 1 H at 1.01 Å, 1 P at 1.56 Å, 1 K at 2.84 Å
O ×1 at 0.6724 0.7629 0.8948; neighbours 1 P at 1.49 Å, 1 Mn at 2.13 Å, 1 K at 3.32 Å
O ×1 at 0.8768 0.9226 0.2286; neighbours 2 P at 1.57–1.61 Å
O ×1 at 0.8914 0.6493 0.6664; neighbours 1 P at 1.47 Å, 1 Mn at 2.16 Å, 1 K at 2.91 Å
O ×1 at 0.6089 0.8098 0.1974; neighbours 1 P at 1.50 Å, 1 Mn at 2.08 Å, 1 K at 2.89 Å
O ×1 at 0.7275 0.6610 0.4310; neighbours 1 P at 1.49 Å, 1 Mn at 2.19 Å, 2 K at 2.76–3.47 Å
O ×1 at 0.2096 0.9392 0.0763; neighbours 1 P at 1.52 Å, 1 Mg at 2.12 Å, 1 Mn at 2.24 Å
O ×1 at 0.0297 0.5616 0.8828; neighbours 1 H at 0.99 Å, 1 P at 1.61 Å, 1 Mg at 2.22 Å, 1 K at 3.31 Å
O ×1 at 0.8534 0.2735 0.6310; neighbours 1 P at 1.48 Å, 1 Mn at 2.17 Å, 1 K at 2.85 Å
O ×1 at 0.1778 0.6972 0.3296; neighbours 1 P at 1.47 Å, 1 Mn at 2.16 Å, 1 K at 2.70 Å
O ×1 at 0.9457 0.3475 0.1363; neighbours 1 P at 1.54 Å, 1 Mg at 2.09 Å, 1 K at 2.84 Å
O ×1 at 0.7494 0.1352 0.9054; neighbours 1 P at 1.49 Å, 1 Mn at 2.08 Å, 1 K at 3.43 Å
O ×1 at 0.2915 0.3455 0.5679; neighbours 1 P at 1.50 Å, 1 Mn at 2.20 Å, 2 K at 2.85–3.43 Å
O ×1 at 0.3934 0.1957 0.8072; neighbours 1 P at 1.53 Å, 1 Mg at 2.02 Å, 1 Mn at 2.36 Å, 1 K at 2.91 Å
O ×1 at 0.1223 0.3724 0.3163; neighbours 1 P at 1.47 Å, 1 Mn at 2.08 Å, 1 K at 2.98 Å
O ×1 at 0.0960 0.1442 0.7929; neighbours 2 P at 1.60–1.69 Å, 1 Mg at 2.09 Å
O ×1 at 0.3109 0.2482 0.0889; neighbours 1 P at 1.53 Å, 1 Mg at 2.14 Å, 1 Mn at 2.22 Å
O ×1 at 0.4283 0.9737 0.6444; neighbours 1 P at 1.49 Å, 1 K at 2.73 Å
O ×1 at 0.0988 0.0520 0.3061; neighbours 2 P at 1.58–1.62 Å
Volume 464.6 Å³ per formula unit, formation energy −7678 kJ/mol